## Polymorphs of LiY3WO8 (calculated, from a machine-learned potential, ±2 kcal/mol)

a) P2, 187.4 Å³ per formula unit, relative energy 0.0 kcal/mol
   Li: 4 O at 1.94–2.01 Å
   Y: 6 O at 2.16–2.39 Å
   W: 6 O at 1.89–2.00 Å
   O: 0 to 1 W at 1.89–2.00 Å, 2 to 3 Y at 2.16–2.39 Å, 0 to 1 Li at 1.94–2.01 Å

b) C222, 189.6 Å³ per formula unit, relative energy 9.3 kcal/mol
   Li: 4 O at 1.96 Å
   Y: 6 O at 2.13–2.45 Å
   W: 6 O at 1.92–1.94 Å
   O: 0 to 1 W at 1.92–1.94 Å, 2 to 3 Y at 2.13–2.45 Å, 0 to 1 Li at 1.96 Å

---

## Polymorphs of LiY4Bi4O12 (±7 meV/atom)

1) P1, 324.3 Å³ per formula unit, energy above the lowest 0 meV/atom; a = 5.888 Å, b = 6.327 Å, c = 8.734 Å, α = 91.9 °, β = 90.1 °, γ = 94.4 °
   Li: 4 O at 1.90–2.23 Å
   Y: 5 to 7 O at 2.11–3.12 Å
   Bi: 3 to 6 O at 2.08–2.91 Å
   O: 2 Y at 2.11–3.12 Å, 1 to 2 Bi at 2.08–2.91 Å, 0 to 1 Li at 1.90–2.23 Å

2) P1, 331.5 Å³ per formula unit, energy above the lowest 22 meV/atom; a = 5.496 Å, b = 5.761 Å, c = 10.483 Å, α = 88.1 °, β = 87.9 °, γ = 89.9 °
   Li: 4 O at 1.82–2.11 Å
   Y: 6 O at 2.16–2.53 Å
   Bi: 3 to 6 O at 2.11–2.83 Å
   O: 2 Y at 2.16–2.53 Å, 0 to 2 Bi at 2.11–2.83 Å, 0 to 1 Li at 1.82–2.11 Å

---

## Polymorphs of LiYPd2

A) P4/mmm, 68.6 Å³ per formula unit, relative energy 0 meV/atom; a = 4.269 Å, c = 3.765 Å
   Li (0.500, 0.500, 0.500): 8 Pd at 2.85 Å, 4 Y at 3.02 Å
   Y (0.000, 0.000, 0.500): 8 Pd at 2.85 Å, 4 Li at 3.02 Å, 6 Y at 3.77–4.27 Å
   Pd (0.000, 0.500, 0.000): 4 Li at 2.85 Å, 4 Y at 2.85 Å, 4 Pd at 3.02 Å
B) Fm-3m, 70.9 Å³ per formula unit, relative energy 13 meV/atom; a = 6.570 Å
   Li (0.000, 0.500, 0.000): 8 Pd at 2.84 Å, 6 Y at 3.29 Å
   Y (0.000, 0.000, 0.000): 8 Pd at 2.84 Å, 6 Li at 3.29 Å, 12 Y at 4.65 Å
   Pd (0.750, 0.750, 0.250): 4 Y at 2.84 Å, 4 Li at 2.84 Å, 6 Pd at 3.29 Å

---

## Polymorphs of LiYbNbO3 (±0.9 kcal/mol)

a) Imm2, 64.6 Å³ per formula unit, relative energy 0.0 kcal/mol; a = 3.042 Å, b = 4.385 Å, c = 9.685 Å
   Li (0.500, 0.000, 0.170): 6 O at 2.12–2.21 Å
   Yb (0.500, 0.000, 0.500): 6 O at 2.19–2.29 Å
   Nb (0.000, 0.500, 0.333): 6 O at 2.19–2.25 Å
   O (0.500, 0.500, 0.170): 2 Nb at 2.19 Å, 2 Li at 2.19 Å, 2 Yb at 2.24 Å
   O (0.500, 0.500, 0.504): 2 Yb at 2.19 Å, 2 Li at 2.21 Å, 2 Nb at 2.25 Å
   O (0.000, 0.000, 0.323): 2 Li at 2.12 Å, 2 Nb at 2.19 Å, 2 Yb at 2.29 Å

b) R3m, 71.4 Å³ per formula unit, relative energy 34.9 kcal/mol; a = 5.443 Å, c = 8.345 Å
   Li (0.333, 0.667, 0.430): 3 O at 1.86 Å
   Yb (0.333, 0.667, 0.767): 9 O at 2.35–2.91 Å
   Nb (0.333, 0.667, 0.141): 6 O at 2.09–2.11 Å
   O (0.167, 0.334, 0.310): 1 Li at 1.86 Å, 2 Nb at 2.09–2.11 Å, 3 Yb at 2.35–2.91 Å

---

## Polymorphs of LiZn2Ti2P2O10 (±11 kJ/mol)

a) P1, 200.6 Å³ per formula unit, relative energy 37.4 kJ/mol; a = 5.383 Å, b = 5.598 Å, c = 7.550 Å, α = 108.7 °, β = 108.7 °, γ = 93.6 °
   Li: 4 O at 1.82–2.10 Å
   Ti: 6 O at 1.86–2.23 Å
   Zn: 4 O at 1.87–2.10 Å
   P: 4 O at 1.51–1.57 Å
   O: 0 to 1 P at 1.51–1.57 Å, 1 to 2 Ti at 1.86–2.23 Å, 0 to 1 Zn at 1.87–2.10 Å, 0 to 1 Li at 1.82–2.10 Å

b) P1, 199.0 Å³ per formula unit, relative energy 40.5 kJ/mol; a = 5.315 Å, b = 5.689 Å, c = 7.427 Å, α = 108.9 °, β = 108.1 °, γ = 93.2 °
   Li: 6 O at 1.96–2.47 Å
   Ti: 6 O at 1.87–2.35 Å
   Zn: 4 O at 1.85–2.16 Å
   P: 4 O at 1.51–1.56 Å
   O: 0 to 1 P at 1.51–1.56 Å, 0 to 1 Zn at 1.85–2.16 Å, 1 to 2 Ti at 1.87–2.35 Å, 0 to 1 Li at 1.96–2.47 Å

c) P-1, 192.2 Å³ per formula unit, relative energy 0.0 kJ/mol; a = 5.363 Å, b = 5.568 Å, c = 7.244 Å, α = 106.6 °, β = 109.8 °, γ = 93.2 °
   Li: 6 O at 2.10–2.22 Å
   Ti: 6 O at 1.91–2.22 Å
   Zn: 4 O at 1.88–2.07 Å
   P: 4 O at 1.53–1.55 Å
   O: 0 to 1 P at 1.53–1.55 Å, 0 to 1 Zn at 1.88–2.07 Å, 1 to 2 Ti at 1.91–2.22 Å, 0 to 1 Li at 2.10–2.22 Å

d) P1, 190.0 Å³ per formula unit, relative energy 5.8 kJ/mol; a = 5.259 Å, b = 5.666 Å, c = 7.175 Å, α = 106.8 °, β = 108.4 °, γ = 95.7 °
   Li: 4 O at 1.92–2.02 Å
   Ti: 6 O at 1.85–2.30 Å
   Zn: 4 O at 1.88–2.08 Å
   P: 4 O at 1.52–1.55 Å
   O: 0 to 1 P at 1.52–1.55 Å, 0 to 1 Zn at 1.88–2.08 Å, 1 to 2 Ti at 1.85–2.30 Å, 0 to 1 Li at 1.92–2.02 Å

---

## Polymorphs of LiZn3 (±3 kJ/mol)

A) P-6m2, 58.3 Å³ per formula unit, energy above the lowest 31.1 kJ/mol; a = 2.747 Å, c = 8.919 Å
   Li (0.000, 0.000, 0.500): 6 Zn at 2.71 Å, 6 Li at 2.75 Å
   Zn (0.000, 0.000, 0.000): 12 Zn at 2.75 Å
   Zn (0.667, 0.333, 0.747): 3 Li at 2.71 Å, 9 Zn at 2.75 Å

B) P6_3/mmc, 57.2 Å³ per formula unit, energy above the lowest 2.4 kJ/mol; a = 5.506 Å, c = 4.355 Å
   Li (0.667, 0.333, 0.250): 12 Zn at 2.69–2.75 Å
   Zn (0.665, 0.833, 0.250): 4 Li at 2.69–2.75 Å, 8 Zn at 2.70–2.77 Å

C) Fm-3m, 56.5 Å³ per formula unit, energy above the lowest 0.0 kJ/mol; a = 6.092 Å
   Li (0.000, 0.000, 0.000): 14 Zn at 2.64–3.05 Å
   Zn (0.250, 0.250, 0.250): 10 Zn at 2.64–3.05 Å, 4 Li at 2.64 Å
   Zn (0.500, 0.500, 0.500): 8 Zn at 2.64 Å, 6 Li at 3.05 Å